Mixtures of solids and their lowest-energy products at 0 K (calculated)

Nb2O5 + Dy2O3 ⟶ 2 DyNbO4
Formation energies (eV): Nb2O5 -19.887; Dy2O3 -19.395; DyNbO4 -20.686.
ΔE = 2×(-20.686) − 1×(-19.887) − 1×(-19.395) ≈ -2.09 ± 0.2 eV

EuI2 + Co: no products of lower energy found


Crystal structures of Nb12O29 (±30 kJ/mol)

a) P1, 569.8 Å³ per formula unit, energy above the lowest 0.0 kJ/mol
   Nb: 6 O at 1.75–2.41 Å
   O: 2 to 4 Nb at 1.75–2.41 Å

b) P-1, 570.0 Å³ per formula unit, energy above the lowest 0.6 kJ/mol
   Nb: 6 O at 1.75–2.41 Å
   O: 2 to 4 Nb at 1.75–2.41 Å


Median bond lengths in relaxed crystals

bond,neighbours,"average length, median (Å)","average length, middle 80% (Å)",crystals,example
Nb(V)–O,6,1.98,1.95–2.00,473,Na3Al2Nb2SiP5O24
Mo(V)–O,6,1.96,1.93–1.99,35,Ba2GdMoO6
Tc(V)–O,6,1.92,1.90–1.93,4,NaTcO3
Ru(V)–O,6,1.95,1.93–1.97,61,Sr3ZnLaRuO8


Isostructural JNb2O6, J = Mn, Fe, Co, Ni, Cu and Zn, Pbcn (No. 60) (±0.03 eV/atom)

compound: MnNb2O6, FeNb2O6, CoNb2O6, NiNb2O6, CuNb2O6, ZnNb2O6
a (Å): 14.384, 14.214, 14.104, 13.984, 14.075, 14.146
b (Å): 5.751, 5.720, 5.698, 5.667, 5.595, 5.708
c (Å): 5.066, 5.028, 5.026, 5.006, 5.112, 5.015
J–O distance (Å): 2.13, 2.09, 2.07, 2.04, 1.96, 2.06
formation energy (eV/atom): -2.756, -2.587, -2.545, -2.537, -2.407, -2.657


Average Li voltages between lowest structures, 0 K

composition without Li: NbO2, NbO3, NbO3, NbP4O12, NbP4O13
step: NbO2 to LiNbO2, Li7Nb8O24 to Li11Nb12O36, Li11Nb12O36 to LiNbO3, NbP4O12 to LiNbP4O12, LiNbP4O13 to Li2NbP4O13
Li per unit of it: 0 to 1, 0.88 to 0.92, 0.92 to 1, 0 to 1, 1 to 2
voltage against Li metal (V): 2.24, 5.81, 5.67, 2.86, 3.25
± (V): 0.12, 0.8, 0.4, 0.17, 0.18


Mixtures of solids and their lowest-energy products at 0 K

Nb2O5 + 2 V = 2 NbO + V2O3
Formation energies (eV): Nb2O5 -19.887; V 0.000; NbO -4.410; V2O3 -12.794.
ΔE = 2×(-4.410) + 1×(-12.794) − 1×(-19.887) − 2×(0.000) ≈ -1.73 ± 0.18 eV

WBr6 + 3 Sn = W + 3 SnBr2
Formation energies (eV): WBr6 -3.080; Sn 0.000; W 0.000; SnBr2 -2.507.
ΔE = 1×(0.000) + 3×(-2.507) − 1×(-3.080) − 3×(0.000) ≈ -4.44 ± 0.2 eV

ScCl3 + PmCl3: no products of lower energy found

BaBr2 + Y: no products of lower energy found

2 PmI3 + 3 Ba = 2 Pm + 3 BaI2
Formation energies (eV): PmI3 -6.2294; Ba 0.0000; Pm 0.0000; BaI2 -6.3245.
ΔE = 2×(0.0000) + 3×(-6.3245) − 2×(-6.2294) − 3×(0.0000) ≈ -6.51 ± 0.2 eV

6 HgCl2 + 2 CsCl = CsHg5Cl11 + CsHgCl3
Formation energies (eV): HgCl2 -2.3834; CsCl -4.6009; CsHg5Cl11 -16.9058; CsHgCl3 -7.2498.
ΔE = 1×(-16.9058) + 1×(-7.2498) − 6×(-2.3834) − 2×(-4.6009) ≈ -0.65 ± 0.16 eV